## Crystal structure (computed, ±0.05 eV per atom)

BaNbTc2
Space group Fm-3m (No. 225), 16 atoms in the conventional cell
Cell: a = 6.725 Å
Ba ×4 at 0.0000 0.5000 0.0000; neighbours 8 Tc at 2.91 Å, 6 Nb at 3.36 Å, 12 Ba at 4.76 Å
Nb ×4 at 0.0000 0.5000 0.5000; neighbours 8 Tc at 2.91 Å, 6 Ba at 3.36 Å
Tc ×8 at 0.7500 0.2500 0.7500; neighbours 4 Nb at 2.91 Å, 4 Ba at 2.91 Å, 6 Tc at 3.36 Å
Volume 76.0 Å³ per formula unit, formation energy 3.69 eV per formula unit